Crystal structure (computed, machine-learned potential, ±5 kJ/mol per atom)

YbPt2
Space group Fd-3m (No. 227), 24 atoms in the conventional cell
Cell: a = 7.569 Å
Yb ×8; neighbours 12 Pt at 3.14 Å, 4 Yb at 3.28 Å
Pt ×16; neighbours 6 Pt at 2.68 Å, 6 Yb at 3.14 Å
Volume 54.2 Å³ per formula unit, formation energy -269 kJ/mol
Same arrangement of atoms: CaRh2, Fe2Al, TbNi2, ZrMo2